M2NaAsBr6 (Fm-3m), M = K, Rb and Cs (calculated, ±0.03 eV/atom)

| compound | a (Å) | formation energy (eV/atom) |
| --- | --- | --- |
| K2NaAsBr6 | 10.800 | -1.277 |
| Rb2NaAsBr6 | 10.844 | -1.330 |
| Cs2NaAsBr6 | 10.933 | -1.396 |


A2NaAsCl6 (Fm-3m), A = K, Rb and Cs (±0.03 eV per atom)

compound,a (Å),formation energy from the elements (eV per formula unit)
K2NaAsCl6,10.209,-16.01
Rb2NaAsCl6,10.266,-16.50
Cs2NaAsCl6,10.385,-17.07


E2NaCrCl6 (Fm-3m), E = K, Rb and Cs

compound,a (Å),E–Cl distance (Å),formation energy (eV per formula unit)
K2NaCrCl6,9.959,3.52,-19.18
Rb2NaCrCl6,10.034,3.55,-19.60
Cs2NaCrCl6,10.184,3.61,-20.07


G2NaMnF6 (I4/mmm), G = K, Rb and Cs (±0.7 kcal/mol per atom)

| compound | a (Å) | c (Å) | volume per formula unit (Å³) | G–F distance (Å) | energy of formation (kcal/mol) |
| --- | --- | --- | --- | --- | --- |
| K2NaMnF6 | 5.736 | 8.509 | 140.0 | 2.87 | -693 |
| Rb2NaMnF6 | 5.849 | 8.631 | 147.6 | 2.93 | -695 |
| Cs2NaMnF6 | 6.072 | 8.817 | 162.5 | 3.04 | -693 |


Cs2NaMoJ6 (Fm-3m), J = F, Cl and Br

compound    a (Å)   J–Mo distance (Å)  formation energy from the elements (kcal/mol)
Cs2NaMoF6   8.774   2.06               -666
Cs2NaMoCl6  10.317  2.44               -431
Cs2NaMoBr6  10.864  2.58               -347


G2NaMoCl6 (Fm-3m), G = K, Rb and Cs (±3 kJ/mol per atom)

- K2NaMoCl6: a 10.133 Å, G–Cl distance 3.58 Å, formation energy -1704 kJ/mol
- Rb2NaMoCl6: a 10.195 Å, G–Cl distance 3.61 Å, formation energy -1749 kJ/mol
- Cs2NaMoCl6: a 10.317 Å, G–Cl distance 3.65 Å, formation energy -1802 kJ/mol